Crystal structures (computed, machine-learned potential, ±0.05 eV/atom)

In3GaN4
Space group P3m1 (No. 156), 8 atoms in the conventional cell
Cell: a = 3.439 Å, c = 11.183 Å
In ×1; neighbours 4 N at 2.12–2.15 Å
In ×1; neighbours 4 N at 2.12–2.15 Å
In ×1; neighbours 4 N at 2.12–2.17 Å
Ga ×1; neighbours 4 N at 1.93–2.06 Å
N ×1; neighbours 1 Ga at 1.93 Å, 3 In at 2.12 Å
N ×1; neighbours 4 In at 2.12–2.15 Å
N ×1; neighbours 3 Ga at 2.06 Å, 1 In at 2.17 Å
N ×1; neighbours 4 In at 2.12–2.15 Å
Volume 114.5 Å³ per formula unit, formation energy -0.142 eV/atom

InGa2N3
Space group Cmc2_1 (No. 36), 24 atoms in the conventional cell
Cell: a = 9.894 Å, b = 5.706 Å, c = 5.321 Å
In ×4; neighbours 4 N at 2.14 Å
Ga ×8; neighbours 4 N at 1.95 Å
N ×8; neighbours 3 Ga at 1.95 Å, 1 In at 2.14 Å
N ×4; neighbours 2 Ga at 1.95 Å, 2 In at 2.15 Å
Volume 75.1 Å³ per formula unit, formation energy -0.457 eV/atom

In3Ga3N5
Space group P1 (No. 1), 22 atoms in the conventional cell
Cell: a = 5.618 Å, b = 6.731 Å, c = 8.615 Å, α = 100.34 °, β = 91.00 °, γ = 90.07 °
In ×1; neighbours 4 N at 2.11–2.19 Å
In ×1; neighbours 4 N at 2.13–2.33 Å
In ×1; neighbours 3 N at 2.22–2.25 Å
In ×1; neighbours 3 N at 2.20 Å, 1 In at 2.83 Å
In ×1; neighbours 3 N at 2.21–2.57 Å
In ×1; neighbours 3 N at 2.13–2.24 Å, 1 In at 2.83 Å
Ga ×1; neighbours 3 N at 1.87–1.89 Å
Ga ×1; neighbours 3 N at 1.88–1.95 Å
Ga ×1; neighbours 4 N at 1.92–1.99 Å
Ga ×1; neighbours 4 N at 1.90–2.00 Å
Ga ×1; neighbours 4 N at 1.91–2.11 Å
Ga ×1; neighbours 3 N at 1.90–1.98 Å
N ×1; neighbours 3 Ga at 1.87–1.96 Å, 1 In at 2.23 Å
N ×1; neighbours 3 Ga at 1.95–2.00 Å, 1 In at 2.20 Å
N ×1; neighbours 2 Ga at 1.92–2.11 Å, 3 In at 2.11–2.57 Å
N ×1; neighbours 1 Ga at 1.90 Å, 3 In at 2.13–2.20 Å
N ×1; neighbours 1 Ga at 1.87 Å, 3 In at 2.13–2.22 Å
N ×1; neighbours 1 Ga at 1.88 Å, 3 In at 2.13–2.21 Å
N ×1; neighbours 3 Ga at 1.91–1.95 Å, 1 In at 2.18 Å
N ×1; neighbours 3 Ga at 1.90–2.00 Å, 1 In at 2.17 Å
N ×1; neighbours 2 Ga at 1.90–1.94 Å, 2 In at 2.24–2.25 Å
N ×1; neighbours 2 Ga at 1.89 Å, 2 In at 2.21–2.30 Å
Volume 160.2 Å³ per formula unit, formation energy -0.075 eV/atom

Na17In12Ga29
Space group Fd-3m (No. 227), 464 atoms in the conventional cell
Cell: a = 21.602 Å
Na ×96
Na ×32
Na ×8
In ×96
Ga ×96
Ga ×96
Ga ×32
Ga ×8
Volume 1260.1 Å³ per formula unit, formation energy -0.142 eV/atom

---

Crystal structure (±0.7 kcal/mol per atom)

### Na4InGaSiP2O12
Space group P1 (No. 1), 126 atoms in the conventional cell
Cell: a = 8.898 Å, b = 8.900 Å, c = 21.513 Å, α = 89.93 °, β = 89.91 °, γ = 60.09 °
Na: neighbours 6 to 9 O at 2.26–3.05 Å
In: neighbours 6 O at 2.03–2.27 Å
Ga: neighbours 6 O at 1.84–2.19 Å
Si: neighbours 4 O at 1.60–1.65 Å
P: neighbours 4 O at 1.52–1.55 Å
O: neighbours 0 to 1 P at 1.52–1.55 Å, 0 to 1 Ga at 1.84–2.19 Å, 1 to 3 Na at 2.26–3.05 Å, 0 to 1 Si at 1.60–1.65 Å, 0 to 1 In at 2.03–2.27 Å
Volume 246.1 Å³ per formula unit, formation energy -1215 kcal/mol